## Relaxed crystal structures (computed, ±5 kJ/mol per atom)

### ZrTiCu
Space group I4mm (No. 107), 6 atoms in the conventional cell
Cell: a = 3.087 Å, c = 10.868 Å
Zr ×2 at 0.0000 0.0000 0.3366
Ti ×2 at 0.5000 0.5000 0.1512
Cu ×2 at 0.0000 0.0000 0.0121
Volume 51.8 Å³ per formula unit, formation energy -27 kJ/mol

---

### Ag3CN3O6
Space group Pc (No. 7), 26 atoms in the conventional cell
Cell: a = 5.333 Å, b = 11.197 Å, c = 7.230 Å, β = 124.31 °
Ag ×2 at 0.8397 0.8687 0.1259
Ag ×2 at 0.1980 0.6302 0.8818
Ag ×2 at 0.4420 0.7537 0.4935
C ×2 at 0.0532 0.7547 0.4911
N ×2 at 0.8439 0.5750 0.0839
N ×2 at 0.1854 0.9225 0.9160
N ×2 at 0.8472 0.7492 0.5065
O ×2 at 0.7087 0.6624 0.9553
O ×2 at 0.3220 0.8365 0.0474
O ×2 at 0.7116 0.5108 0.1430
O ×2 at 0.3163 0.9843 0.8520
O ×2 at 0.1154 0.5539 0.1538
O ×2 at 0.9165 0.9458 0.8498
Volume 178.3 Å³ per formula unit, formation energy -137 kJ/mol